# Crystal structures (computed, from a machine-learned potential, ±3 kJ/mol per atom)

KMn2O4
Space group C2/m (No. 12), 28 atoms in the conventional cell
Cell: a = 14.053 Å, b = 2.855 Å, c = 9.681 Å, β = 116.17 °
K ×4 at 0.3796 0.5000 0.3610; neighbours 8 O at 2.62–3.07 Å
Mn ×4 at 0.1660 0.5000 0.0211; neighbours 6 O at 1.87–1.94 Å
Mn ×4 at 0.4236 0.5000 0.7392; neighbours 5 O at 1.91–2.09 Å
O ×4 at 0.9226 0.0000 0.0812; neighbours 3 Mn at 1.87–2.09 Å, 1 K at 3.02 Å
O ×4 at 0.1368 0.5000 0.1922; neighbours 3 Mn at 1.87–1.92 Å, 1 K at 3.07 Å
O ×4 at 0.2675 0.0000 0.1160; neighbours 3 Mn at 1.93 Å, 2 K at 2.62 Å
O ×4 at 0.4448 0.0000 0.6254; neighbours 2 Mn at 1.91 Å, 4 K at 2.71–2.80 Å
Volume 87.1 Å³ per formula unit, formation energy -1336 kJ/mol

KMn2O4
Space group P1 (No. 1), 14 atoms in the conventional cell
Cell: a = 2.920 Å, b = 6.427 Å, c = 10.186 Å, α = 97.25 °, β = 91.55 °, γ = 102.99 °
K ×1 at 0.9559 0.9874 0.5057; neighbours 6 O at 2.62–2.74 Å
K ×1 at 0.0307 0.0126 0.0101; neighbours 6 O at 2.67–2.86 Å
Mn ×1 at 0.2545 0.4911 0.3829; neighbours 6 O at 1.88–2.16 Å
Mn ×1 at 0.7300 0.4859 0.6306; neighbours 6 O at 1.89–1.96 Å
Mn ×1 at 0.8038 0.5296 0.1415; neighbours 6 O at 1.86–1.96 Å
Mn ×1 at 0.2629 0.5008 0.8835; neighbours 6 O at 1.94–2.21 Å
O ×1 at 0.2193 0.3579 0.1967; neighbours 3 Mn at 1.93–1.97 Å, 1 K at 2.68 Å
O ×1 at 0.8292 0.6482 0.8070; neighbours 3 Mn at 1.94 Å, 1 K at 2.86 Å
O ×1 at 0.3101 0.6496 0.5666; neighbours 3 Mn at 1.94–2.00 Å, 2 K at 2.69–2.74 Å
O ×1 at 0.6240 0.3251 0.4592; neighbours 3 Mn at 1.89–2.13 Å, 2 K at 2.66–2.67 Å
O ×1 at 0.3771 0.6908 0.0823; neighbours 3 Mn at 1.92–2.21 Å, 2 K at 2.67 Å
O ×1 at 0.7002 0.3596 0.9653; neighbours 3 Mn at 1.95 Å, 2 K at 2.70 Å
O ×1 at 0.9012 0.6685 0.3146; neighbours 3 Mn at 1.86–2.16 Å, 1 K at 2.62 Å
O ×1 at 0.1572 0.3256 0.6875; neighbours 3 Mn at 1.90–2.14 Å, 1 K at 2.62 Å
Volume 92.2 Å³ per formula unit, formation energy -1329 kJ/mol

KMn2O4
Space group P-1 (No. 2), 7 atoms in the conventional cell
Cell: a = 2.975 Å, b = 5.011 Å, c = 6.462 Å, α = 104.81 °, β = 91.26 °, γ = 93.23 °
K ×1 at 0.5000 0.0000 0.5000; neighbours 6 O at 2.66–2.70 Å
Mn ×1 at 0.0000 0.0000 0.0000; neighbours 6 O at 1.88–1.96 Å
Mn ×1 at 0.5000 0.5000 0.0000; neighbours 6 O at 1.90–2.18 Å
O ×2 at 0.4769 0.7893 0.8447; neighbours 3 Mn at 1.94–1.97 Å, 1 K at 2.70 Å
O ×2 at 0.0344 0.2592 0.8340; neighbours 3 Mn at 1.88–2.18 Å, 2 K at 2.66–2.68 Å
Volume 92.9 Å³ per formula unit, formation energy -1337 kJ/mol